Relaxed crystal structures (computed, machine-learned potential, ±0.05 eV per atom)

### Pd3Pb2S2
Space group I2_13 (No. 199), 28 atoms in the conventional cell
Cell: a = 8.225 Å
Pd ×12 at 0.0000 0.7500 0.2270; neighbours 2 S at 2.32 Å
Pb ×8 at 0.4954 0.5046 0.0046; neighbours 4 S at 3.07–3.42 Å
S ×8 at 0.7198 0.2198 0.2802; neighbours 3 Pd at 2.32 Å, 4 Pb at 3.07–3.42 Å
Volume 139.1 Å³ per formula unit, formation energy -3.03 eV per formula unit
Same arrangement of atoms: Ni3Bi2S2

### Pd3Pb2Se2
Space group R-3m (No. 166), 21 atoms in the conventional cell
Cell: a = 5.837 Å, c = 14.541 Å
Pd ×9 at 0.0000 0.5000 0.0000; neighbours 2 Se at 2.46 Å
Pb ×3 at 0.6667 0.3333 0.3333; neighbours 2 Se at 3.06 Å
Pb ×3 at 0.3333 0.6667 0.1667; neighbours 6 Se at 3.43 Å
Se ×6 at 0.0000 0.0000 0.2102; neighbours 3 Pd at 2.46 Å, 4 Pb at 3.06–3.43 Å
Volume 143.0 Å³ per formula unit, formation energy -3.08 eV per formula unit
Same arrangement of atoms: Ni3Sn2S2

### SmPd2Pb
Space group Fm-3m (No. 225), 16 atoms in the conventional cell
Cell: a = 6.814 Å
Sm ×4 at 0.5000 0.0000 0.5000; neighbours 8 Pd at 2.95 Å, 6 Pb at 3.41 Å, 12 Sm at 4.82 Å
Pd ×8 at 0.7500 0.7500 0.2500; neighbours 4 Sm at 2.95 Å, 4 Pb at 2.95 Å, 6 Pd at 3.41 Å
Pb ×4 at 0.5000 0.0000 0.0000; neighbours 8 Pd at 2.95 Å, 6 Sm at 3.41 Å
Volume 79.1 Å³ per formula unit, formation energy -3.16 eV per formula unit
Same arrangement of atoms: ErHfRu2, PmAg2In, GdTmIr2, DyRh2Pb